## Relaxed crystal structures (calculated, machine-learned potential, ±0.05 eV per atom)

Na6Mo6H44TeO46
Space group P-1 (No. 2), 103 atoms in the conventional cell
Cell: a = 10.176 Å, b = 10.482 Å, c = 10.875 Å, α = 90.14 °, β = 114.78 °, γ = 105.10 °
Na ×2 at 0.5645 0.2439 0.8403; neighbours 6 O at 2.28–2.39 Å
Na ×2 at 0.3942 0.8421 0.4389; neighbours 6 O at 2.36–2.43 Å
Na ×2 at 0.7989 0.4126 0.4548; neighbours 6 O at 2.36–2.43 Å
Te ×1 at 0.0000 0.0000 0.0000; neighbours 6 O at 1.92 Å
Mo ×2 at 0.7954 0.7565 0.0893; neighbours 6 O at 1.71–2.27 Å
Mo ×2 at 0.0536 0.9493 0.7298; neighbours 6 O at 1.71–2.27 Å
Mo ×2 at 0.8505 0.7059 0.8198; neighbours 6 O at 1.71–2.28 Å
H ×2 at 0.6528 0.9998 0.9465; neighbours 1 O at 0.98 Å
H ×2 at 0.4766 0.9537 0.8824; neighbours 1 O at 0.96 Å
H ×2 at 0.1850 0.7098 0.9010; neighbours 1 O at 0.97 Å
H ×2 at 0.2212 0.5747 0.9294; neighbours 1 O at 0.97 Å
H ×2 at 0.4250 0.4244 0.7029; neighbours 1 O at 0.97 Å
H ×2 at 0.5726 0.5275 0.8045; neighbours 1 O at 0.97 Å
H ×2 at 0.8188 0.3672 0.8099; neighbours 1 O at 0.97 Å
H ×2 at 0.8533 0.2349 0.8477; neighbours 1 O at 0.97 Å
H ×2 at 0.6892 0.8521 0.4580; neighbours 1 O at 0.97 Å
H ×2 at 0.3437 0.0635 0.6570; neighbours 1 O at 0.97 Å
H ×2 at 0.6938 0.9384 0.6983; neighbours 1 O at 0.97 Å
H ×2 at 0.5684 0.9682 0.7241; neighbours 1 O at 0.97 Å
H ×2 at 0.9057 0.1780 0.5965; neighbours 1 O at 0.97 Å
H ×2 at 0.8128 0.1483 0.4397; neighbours 1 O at 0.97 Å
H ×2 at 0.4934 0.3678 0.4528; neighbours 1 O at 0.97 Å
H ×2 at 0.5934 0.4172 0.6039; neighbours 1 O at 0.97 Å
H ×2 at 0.0647 0.4823 0.7189; neighbours 1 O at 0.97 Å
H ×2 at 0.0248 0.6143 0.6918; neighbours 1 O at 0.97 Å
H ×2 at 0.4981 0.2796 0.2016; neighbours 1 O at 0.97 Å
H ×2 at 0.6383 0.3075 0.1719; neighbours 1 O at 0.97 Å
H ×2 at 0.8334 0.7090 0.4049; neighbours 1 O at 0.96 Å
H ×2 at 0.7624 0.6542 0.5004; neighbours 1 O at 0.97 Å
O ×2 at 0.0611 0.1338 0.7376; neighbours 2 Mo at 1.92–1.95 Å
O ×2 at 0.7082 0.7143 0.8931; neighbours 2 Mo at 1.93 Å
O ×2 at 0.8347 0.6100 0.1396; neighbours 1 Mo at 1.72 Å
O ×2 at 0.6314 0.7539 0.0984; neighbours 1 Mo at 1.71 Å, 1 Na at 2.36 Å
O ×2 at 0.8308 0.9709 0.0444; neighbours 1 Te at 1.93 Å, 2 Mo at 2.27 Å
O ×2 at 0.0091 0.1819 0.9683; neighbours 1 Te at 1.92 Å, 2 Mo at 2.26 Å
O ×2 at 0.8798 0.9283 0.8116; neighbours 1 Te at 1.92 Å, 2 Mo at 2.25–2.28 Å
O ×2 at 0.0340 0.7759 0.7991; neighbours 2 Mo at 1.93–1.96 Å
O ×2 at 0.9149 0.8980 0.5671; neighbours 1 Mo at 1.71 Å
O ×2 at 0.2216 0.9553 0.7232; neighbours 1 Mo at 1.73 Å
O ×2 at 0.8807 0.5566 0.8655; neighbours 1 Mo at 1.71 Å
O ×2 at 0.7222 0.6768 0.6500; neighbours 1 Mo at 1.73 Å
O ×2 at 0.4382 0.9778 0.1155; neighbours 2 H at 0.96–0.98 Å, 1 Na at 2.37 Å
O ×2 at 0.7324 0.3303 0.0599; neighbours 2 H at 0.97 Å, 1 Na at 2.28 Å
O ×2 at 0.5344 0.4422 0.7493; neighbours 2 H at 0.97 Å, 1 Na at 2.34 Å
O ×2 at 0.7743 0.2716 0.7865; neighbours 2 H at 0.97 Å, 2 Na at 2.39 Å
O ×2 at 0.3946 0.1321 0.6191; neighbours 2 H at 0.97 Å, 2 Na at 2.37–2.43 Å
O ×2 at 0.5945 0.9520 0.6503; neighbours 2 H at 0.97 Å, 2 Na at 2.36 Å
O ×2 at 0.1743 0.7995 0.4803; neighbours 2 H at 0.97 Å, 2 Na at 2.38 Å
O ×2 at 0.4051 0.6206 0.4770; neighbours 2 H at 0.97 Å, 2 Na at 2.38–2.43 Å
O ×2 at 0.9760 0.4655 0.3536; neighbours 2 H at 0.97 Å, 2 Na at 2.38–2.43 Å
O ×2 at 0.6065 0.2946 0.2450; neighbours 2 H at 0.97 Å, 1 Na at 2.36 Å
O ×2 at 0.7710 0.6292 0.4187; neighbours 2 H at 0.96 Å, 1 Na at 2.37 Å
Volume 1008.6 Å³ per formula unit, formation energy −148.85 eV per formula unit

MoH2O4
Space group P1 (No. 1), 14 atoms in the conventional cell
Cell: a = 3.988 Å, b = 5.423 Å, c = 8.021 Å, α = 104.12 °, β = 90.98 °, γ = 111.52 °
Mo ×1 at 0.2665 0.8992 0.7352; neighbours 5 O at 1.68–2.28 Å
Mo ×1 at 0.8557 0.1059 0.2677; neighbours 5 O at 1.68–2.27 Å
H ×1 at 0.6165 0.4068 0.8381; neighbours 1 O at 1.00 Å
H ×1 at 0.3205 0.6300 0.1755; neighbours 1 O at 0.99 Å
H ×1 at 0.1547 0.4896 0.8454; neighbours 1 O at 1.00 Å
H ×1 at 0.7539 0.4927 0.1679; neighbours 1 O at 0.99 Å
O ×1 at 0.1500 0.7946 0.5196; neighbours 1 Mo at 1.68 Å
O ×1 at 0.8524 0.2134 0.4822; neighbours 1 Mo at 1.68 Å
O ×1 at 0.2809 0.0937 0.2391; neighbours 2 Mo at 1.74–2.27 Å
O ×1 at 0.7026 0.9095 0.7628; neighbours 2 Mo at 1.73–2.28 Å
O ×1 at 0.3598 0.2767 0.8292; neighbours 1 H at 1.00 Å, 1 Mo at 1.89 Å
O ×1 at 0.5845 0.7261 0.1759; neighbours 1 H at 0.99 Å, 1 Mo at 1.88 Å
O ×1 at 0.0315 0.6195 0.8450; neighbours 1 H at 1.00 Å, 1 Mo at 1.90 Å
O ×1 at 0.9103 0.3846 0.1572; neighbours 1 H at 0.99 Å, 1 Mo at 1.88 Å
Volume 77.7 Å³ per formula unit, formation energy −10.57 eV per formula unit

Mo2HO6
Space group P1 (No. 1), 9 atoms in the conventional cell
Cell: a = 3.777 Å, b = 3.821 Å, c = 7.561 Å, α = 103.90 °, β = 90.10 °, γ = 90.04 °
Mo ×1 at 0.2425 0.8891 0.8144; neighbours 6 O at 1.66–2.57 Å
Mo ×1 at 0.7446 0.1631 0.1808; neighbours 6 O at 1.71–2.13 Å
H ×1 at 0.9738 0.1725 0.4849; neighbours 1 O at 0.97 Å
O ×1 at 0.2441 0.0878 0.1648; neighbours 3 Mo at 1.91–2.57 Å
O ×1 at 0.7424 0.9462 0.8936; neighbours 3 Mo at 1.98–2.13 Å
O ×1 at 0.2425 0.4193 0.8476; neighbours 2 Mo at 1.87–1.98 Å
O ×1 at 0.7448 0.6013 0.1630; neighbours 2 Mo at 1.71–2.12 Å
O ×1 at 0.2349 0.7930 0.5877; neighbours 1 Mo at 1.66 Å
O ×1 at 0.7451 0.2137 0.4351; neighbours 1 H at 0.97 Å, 1 Mo at 1.89 Å
Volume 105.9 Å³ per formula unit, formation energy −15.50 eV per formula unit

MoH2O4
Space group P-1 (No. 2), 14 atoms in the conventional cell
Cell: a = 3.844 Å, b = 5.733 Å, c = 7.308 Å, α = 74.15 °, β = 88.51 °, γ = 70.65 °
Mo ×2 at 0.6707 0.0923 0.7743; neighbours 6 O at 1.67–2.70 Å
H ×2 at 0.1854 0.6393 0.8259; neighbours 1 O at 0.98 Å
H ×2 at 0.7508 0.5073 0.8297; neighbours 1 O at 0.99 Å
O ×2 at 0.6427 0.1938 0.5363; neighbours 1 Mo at 1.67 Å
O ×2 at 0.7676 0.9375 0.1587; neighbours 3 Mo at 1.79–2.70 Å
O ×2 at 0.9193 0.7341 0.8213; neighbours 1 H at 0.98 Å, 1 Mo at 1.89 Å
O ×2 at 0.5916 0.4002 0.8378; neighbours 1 H at 0.99 Å, 1 Mo at 1.87 Å
Volume 72.9 Å³ per formula unit, formation energy −10.57 eV per formula unit

Mo2HO6
Space group Pm (No. 6), 9 atoms in the conventional cell
Cell: a = 3.754 Å, b = 3.726 Å, c = 7.933 Å, β = 103.02 °
Mo ×1 at 0.9101 0.5000 0.8264; neighbours 6 O at 1.86–2.19 Å
Mo ×1 at 0.0902 0.0000 0.1877; neighbours 6 O at 1.68–2.35 Å
H ×1 at 0.9990 0.5000 0.5330; neighbours 1 O at 0.97 Å
O ×1 at 0.0458 0.5000 0.1097; neighbours 3 Mo at 1.96–2.19 Å
O ×1 at 0.9383 0.0000 0.8833; neighbours 3 Mo at 1.91–2.35 Å
O ×1 at 0.4092 0.5000 0.8242; neighbours 2 Mo at 1.88 Å
O ×1 at 0.5696 0.0000 0.1562; neighbours 2 Mo at 1.87–1.91 Å
O ×1 at 0.7892 0.5000 0.5858; neighbours 1 H at 0.97 Å, 1 Mo at 1.86 Å
O ×1 at 0.1856 0.0000 0.4046; neighbours 1 Mo at 1.68 Å
Volume 108.1 Å³ per formula unit, formation energy −15.74 eV per formula unit

MoH4O5
Space group Pc (No. 7), 20 atoms in the conventional cell
Cell: a = 6.566 Å, b = 4.006 Å, c = 7.987 Å, β = 103.21 °
Mo ×2 at 0.9836 0.0314 0.7551; neighbours 6 O at 1.71–2.31 Å
H ×2 at 0.4271 0.6160 0.9451; neighbours 1 O at 0.98 Å
H ×2 at 0.6242 0.4752 0.8987; neighbours 1 O at 0.97 Å
H ×2 at 0.3625 0.1210 0.8903; neighbours 1 O at 0.99 Å
H ×2 at 0.6316 0.7947 0.6528; neighbours 1 O at 0.99 Å
O ×2 at 0.9727 0.0200 0.0403; neighbours 2 Mo at 1.71–2.30 Å
O ×2 at 0.5244 0.4258 0.9674; neighbours 2 H at 0.97–0.98 Å
O ×2 at 0.9933 0.4579 0.7801; neighbours 2 Mo at 1.72–2.31 Å
O ×2 at 0.2660 0.9277 0.8603; neighbours 1 H at 0.99 Å, 1 Mo at 1.90 Å
O ×2 at 0.7036 0.9179 0.7562; neighbours 1 H at 0.99 Å, 1 Mo at 1.90 Å
Volume 102.3 Å³ per formula unit, formation energy −13.91 eV per formula unit

MoH4O5
Space group P2_1/c (No. 14), 160 atoms in the conventional cell
Cell: a = 10.418 Å, b = 13.627 Å, c = 14.710 Å, β = 134.08 °
Mo ×4 at 0.9682 0.7441 0.3489; neighbours 6 O at 1.70–2.28 Å
Mo ×4 at 0.5292 0.7455 0.8736; neighbours 6 O at 1.70–2.25 Å
Mo ×4 at 0.0282 0.7599 0.1348; neighbours 6 O at 1.71–2.27 Å
Mo ×4 at 0.4636 0.7392 0.5962; neighbours 6 O at 1.70–2.25 Å
H ×4 at 0.0691 0.5557 0.4569; neighbours 1 O at 0.98 Å
H ×4 at 0.8635 0.5537 0.3696; neighbours 1 O at 0.98 Å
H ×4 at 0.6046 0.5631 0.9927; neighbours 1 O at 0.98 Å
H ×4 at 0.3948 0.5669 0.8896; neighbours 1 O at 0.98 Å
H ×4 at 0.0919 0.5634 0.2075; neighbours 1 O at 0.98 Å
H ×4 at 0.1239 0.9327 0.6189; neighbours 1 O at 0.99 Å
H ×4 at 0.6229 0.5626 0.7362; neighbours 1 O at 0.98 Å
H ×4 at 0.6251 0.9482 0.1316; neighbours 1 O at 0.98 Å
H ×4 at 0.2529 0.5679 0.4135; neighbours 1 O at 0.97 Å
H ×4 at 0.8358 0.9647 0.1293; neighbours 1 O at 0.97 Å
H ×4 at 0.8501 0.5275 0.2132; neighbours 1 O at 0.97 Å
H ×4 at 0.1599 0.9486 0.3677; neighbours 1 O at 0.97 Å
H ×4 at 0.8185 0.5438 0.9607; neighbours 1 O at 0.97 Å
H ×4 at 0.3259 0.9617 0.6124; neighbours 1 O at 0.97 Å
H ×4 at 0.3232 0.5723 0.6620; neighbours 1 O at 0.97 Å
H ×4 at 0.6636 0.9717 0.8800; neighbours 1 O at 0.97 Å
O ×4 at 0.0200 0.8655 0.3646; neighbours 1 Mo at 1.70 Å
O ×4 at 0.5300 0.8686 0.8558; neighbours 1 Mo at 1.70 Å
O ×4 at 0.9558 0.8758 0.1230; neighbours 1 Mo at 1.71 Å
O ×4 at 0.4299 0.8608 0.5987; neighbours 1 Mo at 1.70 Å
O ×4 at 0.9572 0.7072 0.2266; neighbours 2 Mo at 1.79–2.07 Å
O ×4 at 0.2405 0.6946 0.4739; neighbours 2 Mo at 1.79–2.15 Å
O ×4 at 0.2573 0.7636 0.2777; neighbours 2 Mo at 1.77–2.11 Å
O ×4 at 0.5389 0.7662 0.0189; neighbours 2 Mo at 1.78–2.09 Å
O ×4 at 0.0445 0.7590 0.0224; neighbours 2 Mo at 1.78–2.08 Å
O ×4 at 0.7572 0.7150 0.9830; neighbours 2 Mo at 1.76–2.14 Å
O ×4 at 0.7414 0.7563 0.7682; neighbours 2 Mo at 1.76–2.15 Å
O ×4 at 0.4558 0.6991 0.7283; neighbours 2 Mo at 1.81–2.07 Å
O ×4 at 0.9569 0.5806 0.3756; neighbours 2 H at 0.98 Å, 1 Mo at 2.28 Å
O ×4 at 0.5013 0.5906 0.9100; neighbours 2 H at 0.98 Å, 1 Mo at 2.25 Å
O ×4 at 0.0479 0.5947 0.1301; neighbours 2 H at 0.98 Å, 1 Mo at 2.27 Å
O ×4 at 0.5603 0.5829 0.6499; neighbours 2 H at 0.98 Å, 1 Mo at 2.25 Å
O ×4 at 0.2220 0.5126 0.3597; neighbours 2 H at 0.97 Å
O ×4 at 0.7682 0.4948 0.1316; neighbours 2 H at 0.97 Å
O ×4 at 0.7466 0.5038 0.8847; neighbours 2 H at 0.97 Å
O ×4 at 0.2537 0.5148 0.6112; neighbours 2 H at 0.97 Å
Volume 93.8 Å³ per formula unit, formation energy −14.53 eV per formula unit

MoH4O5
Space group P2_1/c (No. 14), 160 atoms in the conventional cell
Cell: a = 10.031 Å, b = 14.589 Å, c = 14.812 Å, β = 130.62 °
Mo ×4 at 0.0312 0.2820 0.1306; neighbours 6 O at 1.69–2.36 Å
Mo ×4 at 0.0586 0.2504 0.4005; neighbours 6 O at 1.73–2.31 Å
Mo ×4 at 0.3566 0.1993 0.3981; neighbours 5 O at 1.69–2.10 Å
Mo ×4 at 0.5629 0.2942 0.6560; neighbours 5 O at 1.69–2.18 Å
H ×4 at 0.2749 0.4238 0.2630; neighbours 1 O at 0.99 Å
H ×4 at 0.2018 0.4349 0.1353; neighbours 1 O at 0.98 Å
H ×4 at 0.0704 0.4223 0.3813; neighbours 1 O at 0.99 Å
H ×4 at 0.8443 0.4514 0.3979; neighbours 1 O at 0.97 Å
H ×4 at 0.2868 0.0234 0.3499; neighbours 1 O at 1.01 Å
H ×4 at 0.2883 0.0568 0.2454; neighbours 1 O at 0.99 Å
H ×4 at 0.5328 0.4197 0.4589; neighbours 1 O at 0.97 Å
H ×4 at 0.7493 0.4046 0.6418; neighbours 1 O at 0.98 Å
H ×4 at 0.9570 0.0662 0.1593; neighbours 1 O at 0.98 Å
H ×4 at 0.9936 0.0023 0.2570; neighbours 1 O at 0.98 Å
H ×4 at 0.3960 0.9694 0.6593; neighbours 1 O at 0.97 Å
H ×4 at 0.4307 0.0707 0.6480; neighbours 1 O at 0.97 Å
H ×4 at 0.2435 0.9921 0.4662; neighbours 1 O at 0.98 Å
H ×4 at 0.2410 0.9046 0.4068; neighbours 1 O at 0.97 Å
H ×4 at 0.1673 0.0462 0.0592; neighbours 1 O at 0.97 Å
H ×4 at 0.4326 0.9629 0.1189; neighbours 1 O at 0.97 Å
O ×4 at 0.1353 0.2798 0.0414; neighbours 2 Mo at 1.75–2.15 Å
O ×4 at 0.0337 0.2998 0.2530; neighbours 2 Mo at 1.82–2.16 Å
O ×4 at 0.8383 0.3236 0.0057; neighbours 1 Mo at 1.69 Å
O ×4 at 0.3332 0.2553 0.2863; neighbours 2 Mo at 1.72–2.36 Å
O ×4 at 0.8414 0.2158 0.3108; neighbours 2 Mo at 1.73–2.18 Å
O ×4 at 0.3427 0.2910 0.4879; neighbours 3 Mo at 1.96–2.31 Å
O ×4 at 0.5199 0.1356 0.2250; neighbours 1 Mo at 1.69 Å
O ×4 at 0.5715 0.1771 0.5118; neighbours 1 Mo at 1.69 Å
O ×4 at 0.0137 0.1645 0.1145; neighbours 1 Mo at 1.72 Å
O ×4 at 0.1617 0.1516 0.3815; neighbours 2 Mo at 1.90–1.93 Å
O ×4 at 0.4777 0.4557 0.3872; neighbours 2 H at 0.97 Å
O ×4 at 0.5584 0.1830 0.6919; neighbours 1 Mo at 1.72 Å
O ×4 at 0.1651 0.4151 0.1795; neighbours 2 H at 0.98 Å, 1 Mo at 2.20 Å
O ×4 at 0.0435 0.3782 0.4186; neighbours 1 H at 0.99 Å, 1 Mo at 1.90 Å
O ×4 at 0.3345 0.0701 0.3269; neighbours 2 H at 0.99–1.01 Å, 1 Mo at 2.10 Å
O ×4 at 0.6695 0.3518 0.6017; neighbours 1 H at 0.98 Å, 1 Mo at 1.90 Å
O ×4 at 0.9056 0.0169 0.1725; neighbours 2 H at 0.98 Å
O ×4 at 0.3396 0.0242 0.6114; neighbours 2 H at 0.97 Å
O ×4 at 0.2070 0.9685 0.3911; neighbours 2 H at 0.97 Å
O ×4 at 0.2345 0.0021 0.1240; neighbours 2 H at 0.97 Å
Volume 102.8 Å³ per formula unit, formation energy −13.86 eV per formula unit